Relaxed crystal structures (calculated, from a machine-learned potential, ±0.7 kcal/mol per atom)

### NaCoO3
Space group Pm-3m (No. 221), 5 atoms in the conventional cell
Cell: a = 3.716 Å
Na ×1 at 0.5000 0.5000 0.5000; neighbours 12 O at 2.63 Å
Co ×1 at 0.0000 0.0000 0.0000; neighbours 6 O at 1.86 Å
O ×3 at 0.0000 0.0000 0.5000; neighbours 2 Co at 1.86 Å, 4 Na at 2.63 Å
Volume 51.3 Å³ per formula unit, formation energy -104 kcal/mol

---

### NaCoO2
Space group P-3m1 (No. 164), 4 atoms in the conventional cell
Cell: a = 2.851 Å, c = 5.337 Å
Na ×1 at 0.0000 0.0000 0.5000; neighbours 6 O at 2.34 Å
Co ×1 at 0.0000 0.0000 0.0000; neighbours 6 O at 1.93 Å
O ×2 at 0.3333 0.6667 0.1887; neighbours 3 Co at 1.93 Å, 3 Na at 2.34 Å
Volume 37.6 Å³ per formula unit, formation energy -143 kcal/mol

---

### Na3CoO3
Space group R3c (No. 161), 42 atoms in the conventional cell
Cell: a = 9.634 Å, c = 6.687 Å
Na ×18 at 0.9684 0.4105 0.7432; neighbours 6 O at 2.29–2.67 Å
Co ×6 at 0.6667 0.3333 0.5754; neighbours 3 O at 1.77 Å
O ×18 at 0.6995 0.1681 0.5928; neighbours 1 Co at 1.77 Å, 6 Na at 2.29–2.67 Å
Volume 89.6 Å³ per formula unit, formation energy -241 kcal/mol

---

### Na6CoO4
Space group P4_2/nmc (No. 137), 22 atoms in the conventional cell, origin choice 2
Cell: a = 7.365 Å, c = 5.396 Å
Na ×4 at 0.2500 0.2500 0.1608; neighbours 4 O at 2.25–2.38 Å
Na ×8 at 0.0370 0.5370 0.2500; neighbours 4 O at 2.34 Å
Co ×2 at 0.2500 0.7500 0.7500; neighbours 4 O at 2.05 Å
O ×8 at 0.9952 0.2500 0.4307; neighbours 1 Co at 2.05 Å, 6 Na at 2.25–2.38 Å
Volume 146.3 Å³ per formula unit, formation energy -356 kcal/mol

---

### Na8Co2O7
Space group P2_1/c (No. 14), 68 atoms in the conventional cell
Cell: a = 8.572 Å, b = 10.885 Å, c = 9.973 Å, β = 107.06 °
Na ×4 at 0.3806 0.5267 0.5796; neighbours 5 O at 2.24–2.98 Å
Na ×4 at 0.4221 0.5444 0.8547; neighbours 5 O at 2.29–2.64 Å
Na ×4 at 0.3939 0.2571 0.9678; neighbours 6 O at 2.41–2.58 Å
Na ×4 at 0.2431 0.0546 0.7886; neighbours 4 O at 2.27–2.41 Å
Na ×4 at 0.2121 0.7497 0.9296; neighbours 5 O at 2.30–2.69 Å
Na ×4 at 0.0699 0.5272 0.6429; neighbours 4 O at 2.19–2.47 Å
Na ×4 at 0.1617 0.4956 0.9830; neighbours 4 O at 2.25–2.41 Å
Na ×4 at 0.9989 0.7682 0.6274; neighbours 4 O at 2.27–2.39 Å
Co ×4 at 0.4074 0.8025 0.7260; neighbours 4 O at 1.82–1.95 Å
Co ×4 at 0.1928 0.2844 0.6545; neighbours 4 O at 1.82–1.94 Å
O ×4 at 0.3945 0.8882 0.5653; neighbours 1 Co at 1.83 Å, 5 Na at 2.29–2.41 Å
O ×4 at 0.3991 0.1982 0.7186; neighbours 2 Co at 1.94 Å, 5 Na at 2.30–2.98 Å
O ×4 at 0.3985 0.8884 0.8802; neighbours 1 Co at 1.82 Å, 5 Na at 2.24–2.53 Å
O ×4 at 0.2488 0.6764 0.6829; neighbours 1 Co at 1.89 Å, 6 Na at 2.19–2.69 Å
O ×4 at 0.1839 0.3814 0.8013; neighbours 1 Co at 1.82 Å, 5 Na at 2.25–2.64 Å
O ×4 at 0.0448 0.1502 0.6035; neighbours 1 Co at 1.90 Å, 5 Na at 2.35–2.41 Å
O ×4 at 0.1717 0.1159 0.9951; neighbours 1 Co at 1.89 Å, 6 Na at 2.31–2.52 Å
Volume 222.4 Å³ per formula unit, formation energy -590 kcal/mol

---

### Na2CoO3
Space group Cmc2_1 (No. 36), 24 atoms in the conventional cell
Cell: a = 10.643 Å, b = 6.221 Å, c = 5.103 Å
Na ×8 at 0.6627 0.3310 0.4799; neighbours 5 O at 2.29–2.77 Å
Co ×4 at 0.5000 0.1630 0.9491; neighbours 4 O at 1.75–1.84 Å
O ×4 at 0.5000 0.1064 0.5954; neighbours 2 Co at 1.83 Å, 2 Na at 2.30 Å
O ×8 at 0.6384 0.3047 0.0190; neighbours 1 Co at 1.75 Å, 4 Na at 2.29–2.77 Å
Volume 84.5 Å³ per formula unit, formation energy -191 kcal/mol